# Reaction energies between solids at 0 K (computed, from a machine-learned potential)

4 NdN + 3 HfSe2 -> 2 Nd2Se3 + Hf3N4
Formation energies (kcal/mol): NdN -73; HfSe2 -106; Nd2Se3 -254; Hf3N4 -285.
ΔE = 2×(-254) + 1×(-285) − 4×(-73) − 3×(-106) = -183 ± 13 kcal/mol

2 LiBr + Na2Te -> Li2Te + 2 NaBr
Formation energies (kcal/mol): LiBr -82.4; Na2Te -76.8; Li2Te -83.1; NaBr -84.9.
ΔE = 1×(-83.1) + 2×(-84.9) − 2×(-82.4) − 1×(-76.8) ≈ -11 ± 5 kcal/mol

2 LiI + Rb2O -> Li2O + 2 RbI
Formation energies (kcal/mol): LiI -65.0; Rb2O -77.4; Li2O -143.6; RbI -79.7.
ΔE = 1×(-143.6) + 2×(-79.7) − 2×(-65.0) − 1×(-77.4) ≈ -96 ± 3 kcal/mol

---

# Crystal structure (±3 kJ/mol per atom)

### NdNO4
Space group Pbcm (No. 57), 24 atoms in the conventional cell
Cell: a = 5.327 Å, b = 9.214 Å, c = 8.191 Å
Nd ×4 at 0.2546 0.6965 0.2500; neighbours 8 O at 2.12–2.73 Å
N ×4 at 0.2486 0.1333 0.7500; neighbours 3 O at 1.24–1.26 Å
O ×4 at 0.2083 0.7500 0.5000; neighbours 2 Nd at 2.12 Å
O ×4 at 0.4546 0.4339 0.2500; neighbours 1 N at 1.26 Å, 2 Nd at 2.64–2.68 Å
O ×4 at 0.2488 0.2691 0.7500; neighbours 1 N at 1.25 Å, 2 Nd at 2.66–2.70 Å
O ×4 at 0.0480 0.0646 0.7500; neighbours 1 N at 1.24 Å, 2 Nd at 2.65–2.73 Å
Volume 100.5 Å³ per formula unit, formation energy -931 kJ/mol

---

# Crystal structures (±0.05 eV per atom)

Nd2N2S4O17
Space group P1 (No. 1), 25 atoms in the conventional cell
Cell: a = 6.739 Å, b = 6.845 Å, c = 9.611 Å, α = 110.84 °, β = 98.28 °, γ = 105.32 °
Nd ×1 at 0.9810 0.0982 0.3722; neighbours 9 O at 2.41–2.74 Å
Nd ×1 at 0.3372 0.9348 0.8695; neighbours 8 O at 2.35–2.75 Å
S ×1 at 0.9120 0.6340 0.5009; neighbours 3 O at 1.44 Å, 1 N at 1.68 Å
S ×1 at 0.4080 0.8954 0.2441; neighbours 3 O at 1.44 Å, 1 N at 1.68 Å
S ×1 at 0.8794 0.9515 0.0209; neighbours 4 O at 1.47 Å
S ×1 at 0.2070 0.3263 0.7194; neighbours 4 O at 1.47 Å
N ×1 at 0.7383 0.6197 0.6087; neighbours 1 S at 1.68 Å
N ×1 at 0.3801 0.6271 0.1508; neighbours 1 S at 1.68 Å
O ×1 at 0.8679 0.7801 0.4332; neighbours 1 S at 1.44 Å, 1 Nd at 2.41 Å
O ×1 at 0.8592 0.4088 0.3878; neighbours 1 S at 1.45 Å, 1 Nd at 2.44 Å
O ×1 at 0.1256 0.7209 0.6031; neighbours 1 S at 1.45 Å, 1 Nd at 2.43 Å
O ×1 at 0.6017 0.9892 0.3666; neighbours 1 S at 1.44 Å, 1 Nd at 2.45 Å
O ×1 at 0.2184 0.8885 0.2987; neighbours 1 S at 1.45 Å, 1 Nd at 2.44 Å
O ×1 at 0.4216 0.9945 0.1335; neighbours 1 S at 1.45 Å, 1 Nd at 2.38 Å
O ×1 at 0.0002 0.8458 0.9198; neighbours 1 S at 1.47 Å, 1 Nd at 2.36 Å
O ×1 at 0.0234 0.1679 0.1432; neighbours 1 S at 1.48 Å, 1 Nd at 2.45 Å
O ×1 at 0.7071 0.9809 0.9257; neighbours 1 S at 1.47 Å, 1 Nd at 2.38 Å
O ×1 at 0.7917 0.8183 0.1035; neighbours 1 S at 1.48 Å, 1 Nd at 2.49 Å
O ×1 at 0.3142 0.5659 0.8143; neighbours 1 S at 1.47 Å, 1 Nd at 2.35 Å
O ×1 at 0.9813 0.2769 0.6467; neighbours 1 S at 1.47 Å, 1 Nd at 2.48 Å
O ×1 at 0.3026 0.2477 0.5894; neighbours 1 S at 1.48 Å, 1 Nd at 2.47 Å
O ×1 at 0.2294 0.2070 0.8182; neighbours 1 S at 1.47 Å, 1 Nd at 2.35 Å
O ×1 at 0.6262 0.3481 0.0651; neighbours 1 Nd at 2.75 Å
O ×1 at 0.3062 0.4632 0.4046; neighbours 1 Nd at 2.74 Å
O ×1 at 0.5536 0.0359 0.6722; neighbours 1 Nd at 2.72 Å
Volume 385.4 Å³ per formula unit, formation energy −27.97 eV per formula unit

LiBa6IrNb2Cl2O12
Space group P-1 (No. 2), 24 atoms in the conventional cell
Cell: a = 5.841 Å, b = 5.953 Å, c = 14.988 Å, α = 93.51 °, β = 90.51 °, γ = 118.68 °
Ba ×2 at 0.1821 0.8621 0.6361; neighbours 3 O at 2.55 Å, 4 Cl at 3.16–3.57 Å
Ba ×2 at 0.1384 0.7842 0.2164; neighbours 9 O at 2.52–3.29 Å, 1 Cl at 3.11 Å
Ba ×2 at 0.7756 0.0664 0.0971; neighbours 10 O at 2.74–3.26 Å
Li ×1 at 0.0000 0.5000 0.0000; neighbours 4 O at 2.01–2.06 Å
Nb ×2 at 0.4622 0.4348 0.1812; neighbours 6 O at 1.89–2.20 Å, 1 Ir at 2.76 Å
Ir ×1 at 0.5000 0.5000 0.0000; neighbours 6 O at 2.05–2.10 Å, 2 Nb at 2.76 Å
Cl ×2 at 0.8448 0.1884 0.5757; neighbours 5 Ba at 3.11–3.57 Å
O ×2 at 0.7903 0.5677 0.0925; neighbours 1 Li at 2.01 Å, 1 Ir at 2.05 Å, 1 Nb at 2.19 Å, 3 Ba at 2.52–3.01 Å
O ×2 at 0.6489 0.7658 0.2430; neighbours 1 Nb at 1.90 Å, 4 Ba at 2.56–3.06 Å
O ×2 at 0.8595 0.7031 0.7613; neighbours 1 Nb at 1.89 Å, 4 Ba at 2.56–3.04 Å
O ×2 at 0.5960 0.2489 0.2403; neighbours 1 Nb at 1.89 Å, 4 Ba at 2.55–3.29 Å
O ×2 at 0.6847 0.8295 0.9283; neighbours 1 Nb at 2.07 Å, 1 Ir at 2.10 Å, 4 Ba at 2.74–3.07 Å
O ×2 at 0.6902 0.3858 0.9093; neighbours 1 Ir at 2.05 Å, 1 Li at 2.06 Å, 1 Nb at 2.20 Å, 3 Ba at 2.52–3.26 Å
Volume 456.0 Å³ per formula unit, formation energy −67.07 eV per formula unit

Li2Mn3B3O9
Space group P1 (No. 1), 34 atoms in the conventional cell
Cell: a = 6.118 Å, b = 8.016 Å, c = 8.512 Å, α = 118.00 °, β = 108.25 °, γ = 90.14 °
Li ×1 at 0.5787 0.0194 0.7155; neighbours 4 O at 1.85–2.03 Å
Li ×1 at 0.8671 0.2846 0.3078; neighbours 5 O at 1.92–2.48 Å
Li ×1 at 0.7380 0.6882 0.9818; neighbours 4 O at 1.93–2.01 Å
Li ×1 at 0.2579 0.6887 0.9791; neighbours 4 O at 1.88–2.00 Å
Mn ×1 at 0.8656 0.6999 0.6633; neighbours 6 O at 2.08–2.33 Å
Mn ×1 at 0.3316 0.6185 0.5963; neighbours 5 O at 1.92–2.09 Å
Mn ×1 at 0.4800 0.3636 0.0201; neighbours 5 O at 1.97–2.17 Å
Mn ×1 at 0.9878 0.3278 0.0066; neighbours 6 O at 2.08–2.52 Å
Mn ×1 at 0.6917 0.9903 0.3798; neighbours 5 O at 1.89–1.98 Å
Mn ×1 at 0.1745 0.0058 0.3365; neighbours 6 O at 2.03–2.67 Å
B ×1 at 0.5953 0.3422 0.6761; neighbours 3 O at 1.36–1.40 Å
B ×1 at 0.0819 0.3425 0.6642; neighbours 3 O at 1.35–1.39 Å
B ×1 at 0.9886 0.9944 0.9985; neighbours 3 O at 1.36–1.39 Å
B ×1 at 0.5013 0.9819 0.9955; neighbours 3 O at 1.36–1.39 Å
B ×1 at 0.9246 0.6649 0.3347; neighbours 3 O at 1.36–1.40 Å
B ×1 at 0.4137 0.6757 0.3335; neighbours 3 O at 1.34–1.39 Å
O ×1 at 0.9006 0.0294 0.8493; neighbours 1 B at 1.37 Å, 1 Li at 1.92 Å, 2 Mn at 2.08–2.32 Å
O ×1 at 0.4486 0.0821 0.9008; neighbours 1 B at 1.36 Å, 1 Li at 1.85 Å, 1 Mn at 1.97 Å
O ×1 at 0.5283 0.1440 0.5501; neighbours 1 B at 1.40 Å, 2 Mn at 1.96–2.20 Å, 1 Li at 2.03 Å
O ×1 at 0.9869 0.1531 0.5279; neighbours 1 B at 1.38 Å, 2 Mn at 1.89–2.18 Å, 1 Li at 2.48 Å
O ×1 at 0.6799 0.4053 0.8665; neighbours 1 B at 1.36 Å, 1 Li at 1.98 Å, 2 Mn at 2.16–2.17 Å
O ×1 at 0.1671 0.4071 0.8532; neighbours 1 B at 1.35 Å, 1 Li at 1.98 Å, 2 Mn at 2.14–2.23 Å
O ×1 at 0.0683 0.1406 0.1818; neighbours 1 B at 1.36 Å, 1 Li at 1.92 Å, 2 Mn at 2.03–2.52 Å
O ×1 at 0.6044 0.0764 0.1909; neighbours 1 B at 1.38 Å, 1 Li at 1.95 Å, 1 Mn at 1.96 Å
O ×1 at 0.0838 0.4661 0.5920; neighbours 1 B at 1.39 Å, 2 Mn at 1.93–2.26 Å, 1 Li at 2.10 Å
O ×1 at 0.5760 0.4703 0.6096; neighbours 1 B at 1.38 Å, 2 Mn at 1.92–2.33 Å
O ×1 at 0.9915 0.8048 0.9562; neighbours 1 B at 1.39 Å, 2 Li at 1.88–1.93 Å, 2 Mn at 2.08–2.67 Å
O ×1 at 0.4590 0.7819 0.8930; neighbours 1 B at 1.39 Å, 2 Li at 1.92–1.94 Å, 1 Mn at 2.09 Å
O ×1 at 0.8185 0.4778 0.2302; neighbours 1 B at 1.36 Å, 1 Li at 1.94 Å, 2 Mn at 2.11–2.29 Å
O ×1 at 0.3032 0.4933 0.2215; neighbours 1 B at 1.34 Å, 2 Mn at 2.08–2.16 Å
O ×1 at 0.0826 0.7406 0.5191; neighbours 1 B at 1.39 Å, 2 Mn at 1.92–2.18 Å
O ×1 at 0.5282 0.7486 0.5280; neighbours 1 B at 1.39 Å, 1 Li at 1.95 Å, 2 Mn at 1.97–2.16 Å
O ×1 at 0.8712 0.7916 0.2643; neighbours 1 B at 1.40 Å, 2 Mn at 1.98–2.25 Å, 1 Li at 2.01 Å
O ×1 at 0.4151 0.7987 0.2601; neighbours 1 B at 1.39 Å, 2 Mn at 1.92–2.22 Å, 1 Li at 2.00 Å
Volume 172.2 Å³ per formula unit, formation energy −40.69 eV per formula unit

Y3InC
Space group Pm-3m (No. 221), 5 atoms in the conventional cell
Cell: a = 4.889 Å
Y ×3 at 0.5000 0.0000 0.5000; neighbours 2 C at 2.44 Å, 8 Y at 3.46 Å, 4 In at 3.46 Å
In ×1 at 0.0000 0.0000 0.0000; neighbours 12 Y at 3.46 Å
C ×1 at 0.5000 0.5000 0.5000; neighbours 6 Y at 2.44 Å
Volume 116.8 Å³ per formula unit, formation energy −3.44 eV per formula unit

Cu3NbSe2S2
Space group Cmm2 (No. 35), 16 atoms in the conventional cell
Cell: a = 7.726 Å, b = 7.955 Å, c = 5.538 Å
Nb ×2 at 0.0000 0.5000 0.0004; neighbours 2 S at 2.31 Å, 2 Se at 2.44 Å, 5 Cu at 2.75–2.77 Å
Cu ×4 at 0.7500 0.2500 0.9904; neighbours 2 S at 2.33 Å, 2 Se at 2.46 Å, 2 Nb at 2.77 Å
Cu ×2 at 0.5000 0.0000 0.5035; neighbours 2 S at 2.34 Å, 2 Se at 2.44 Å, 1 Nb at 2.75 Å
Se ×4 at 0.2407 0.0000 0.2513; neighbours 1 Nb at 2.44 Å, 3 Cu at 2.44–2.46 Å
S ×4 at 0.0000 0.7359 0.7564; neighbours 1 Nb at 2.31 Å, 3 Cu at 2.33 Å
Volume 170.2 Å³ per formula unit, formation energy −5.23 eV per formula unit

KLiLuF5
Space group P2_1/c (No. 14), 32 atoms in the conventional cell
Cell: a = 6.331 Å, b = 11.604 Å, c = 6.173 Å, β = 113.73 °
K ×4 at 0.0527 0.6511 0.0391; neighbours 9 F at 2.59–3.03 Å
Li ×4 at 0.4406 0.2535 0.0392; neighbours 4 F at 1.83–1.96 Å
Lu ×4 at 0.3177 0.0021 0.1803; neighbours 8 F at 2.16–2.28 Å
F ×4 at 0.2753 0.1929 0.2230; neighbours 2 Li at 1.91–1.96 Å, 1 Lu at 2.26 Å, 2 K at 2.74–3.03 Å
F ×4 at 0.3347 0.4707 0.0487; neighbours 2 Lu at 2.19–2.26 Å, 2 K at 2.69–2.74 Å
F ×4 at 0.0446 0.4908 0.3269; neighbours 2 Lu at 2.17–2.28 Å, 2 K at 2.59–2.66 Å
F ×4 at 0.5352 0.1041 0.0343; neighbours 1 Li at 1.84 Å, 2 Lu at 2.26 Å, 1 K at 2.92 Å
F ×4 at 0.7095 0.3260 0.2219; neighbours 1 Li at 1.83 Å, 1 Lu at 2.16 Å, 2 K at 2.60–2.62 Å
Volume 103.8 Å³ per formula unit, formation energy −30.34 eV per formula unit

Ti3O7
Space group P-1 (No. 2), 20 atoms in the conventional cell
Cell: a = 3.723 Å, b = 8.942 Å, c = 13.976 Å, α = 103.12 °, β = 97.45 °, γ = 90.00 °
Ti ×2 at 0.2898 0.2790 0.0816; neighbours 6 O at 1.82–2.17 Å
Ti ×2 at 0.2892 0.6121 0.0806; neighbours 6 O at 1.81–2.17 Å
Ti ×2 at 0.2892 0.9450 0.0805; neighbours 6 O at 1.81–2.17 Å
O ×2 at 0.3267 0.1385 0.1578; neighbours 2 Ti at 1.81 Å
O ×2 at 0.3267 0.4735 0.1578; neighbours 2 Ti at 1.81 Å
O ×2 at 0.3266 0.8059 0.1574; neighbours 2 Ti at 1.81 Å
O ×2 at 0.8949 0.3493 0.2948
O ×2 at 0.2325 0.0709 0.9640; neighbours 4 Ti at 1.96–2.17 Å
O ×2 at 0.2325 0.4035 0.9640; neighbours 4 Ti at 1.96–2.17 Å
O ×2 at 0.2321 0.7370 0.9633; neighbours 4 Ti at 1.96–2.17 Å
Volume 224.5 Å³ per formula unit, formation energy −25.96 eV per formula unit

Cs2HgAlCl6
Space group Fm-3m (No. 225), 40 atoms in the conventional cell
Cell: a = 10.367 Å
Cs ×8 at 0.7500 0.2500 0.2500; neighbours 12 Cl at 3.67 Å
Al ×4 at 0.0000 0.0000 0.0000; neighbours 6 Cl at 2.33 Å
Hg ×4 at 0.5000 0.5000 0.5000; neighbours 6 Cl at 2.85 Å
Cl ×24 at 0.2250 0.5000 0.5000; neighbours 1 Al at 2.33 Å, 1 Hg at 2.85 Å, 4 Cs at 3.67 Å
Volume 278.6 Å³ per formula unit, formation energy −17.44 eV per formula unit

---

# Reaction energies between solids at 0 K

NdN + GdBr3 → NdBr3 + GdN
Formation energies (eV): NdN -3.16; GdBr3 -8.40; NdBr3 -8.72; GdN -3.50.
ΔE = 1×(-8.72) + 1×(-3.50) − 1×(-3.16) − 1×(-8.40) = -0.66 ± 0.2 eV

3 NaBr + NdI3 → 3 NaI + NdBr3
Formation energies (eV): NaBr -3.680; NdI3 -6.155; NaI -3.005; NdBr3 -8.723.
ΔE = 3×(-3.005) + 1×(-8.723) − 3×(-3.680) − 1×(-6.155) ≈ -0.54 ± 0.07 eV

---

# Polymorphs of NdN3O13 (±7 meV/atom)

1) P-1, 243.4 Å³ per formula unit, relative energy 0 meV/atom
   Nd: 10 O at 2.38–3.22 Å
   N: 3 O at 1.19–1.32 Å
   O: 0 to 1 N at 1.19–1.32 Å, 0 to 2 Nd at 2.38–3.22 Å, 0 to 1 O at 1.20 Å
2) P2_1/c, 241.2 Å³ per formula unit, relative energy 6 meV/atom
   Nd: 10 O at 2.39–3.12 Å
   N: 3 O at 1.19–1.31 Å
   O: 0 to 1 N at 1.19–1.31 Å, 0 to 2 Nd at 2.39–3.12 Å, 0 to 1 O at 1.20 Å

---

# Polymorphs of NdNO6

a) C2, 111.3 Å³ per formula unit, energy above the lowest 315 meV/atom; a = 15.077 Å, b = 4.391 Å, c = 6.951 Å, β = 104.7 °
   Nd (0.282, 0.356, 0.220): 11 O at 2.39–3.18 Å
   N (0.385, 0.120, 0.628): 3 O at 1.21–1.30 Å
   O (0.309, 0.995, 0.531): 1 N at 1.30 Å, 2 Nd at 2.53–2.63 Å
   O (0.442, 0.449, 0.154): 1 Nd at 2.61 Å
   O (0.320, 0.861, 0.124): 1 O at 1.50 Å, 3 Nd at 2.39–2.49 Å
   O (0.222, 0.858, 0.131): 1 O at 1.50 Å, 3 Nd at 2.39–2.42 Å
   O (0.424, 0.024, 0.790): 1 N at 1.21 Å, 1 Nd at 3.18 Å
   O (0.412, 0.340, 0.543): 1 N at 1.25 Å, 1 Nd at 2.58 Å
b) P-1, 95.1 Å³ per formula unit, energy above the lowest 0 meV/atom; a = 4.458 Å, b = 6.639 Å, c = 7.212 Å, α = 65.3 °, β = 79.6 °, γ = 82.0 °
   Nd (0.796, 0.059, 0.278): 11 O at 2.38–3.09 Å
   N (0.326, 0.345, 0.896): 3 O at 1.23–1.29 Å
   O (0.194, 0.529, 0.813): 1 N at 1.23 Å, 1 Nd at 2.54 Å
   O (0.876, 0.549, 0.505): 1 O at 1.21 Å, 1 Nd at 3.09 Å
   O (0.305, 0.894, 0.392): 1 O at 1.50 Å, 3 Nd at 2.44–2.50 Å
   O (0.262, 0.137, 0.353): 1 O at 1.50 Å, 3 Nd at 2.38–2.41 Å
   O (0.589, 0.322, 0.934): 1 N at 1.23 Å, 1 Nd at 2.61 Å
   O (0.183, 0.171, 0.941): 1 N at 1.29 Å, 2 Nd at 2.60 Å